Crystal structures (calculated, ±5 kJ/mol per atom)

### MgTiPd2
Space group P4/mmm (No. 123), 4 atoms in the conventional cell
Cell: a = 4.588 Å, c = 2.938 Å
Mg ×1 at 0.0000 0.0000 0.0000; neighbours 8 Pd at 2.72 Å, 2 Mg at 2.94 Å, 4 Ti at 3.24 Å
Ti ×1 at 0.5000 0.5000 0.0000; neighbours 8 Pd at 2.72 Å, 2 Ti at 2.94 Å, 4 Mg at 3.24 Å
Pd ×2 at 0.5000 0.0000 0.5000; neighbours 4 Ti at 2.72 Å, 4 Mg at 2.72 Å, 6 Pd at 2.94–3.24 Å
Volume 61.8 Å³ per formula unit, formation energy -230 kJ/mol

### MgMn2O3
Space group P-3m1 (No. 164), 6 atoms in the conventional cell
Cell: a = 3.067 Å, c = 7.570 Å
Mg ×1 at 0.0000 0.0000 0.0000; neighbours 6 O at 2.13 Å
Mn ×2 at 0.6667 0.3333 0.6712; neighbours 6 O at 2.19 Å
O ×1 at 0.0000 0.0000 0.5000; neighbours 6 Mn at 2.19 Å
O ×2 at 0.6667 0.3333 0.1553; neighbours 3 Mg at 2.13 Å, 3 Mn at 2.21 Å
Volume 61.7 Å³ per formula unit, formation energy -1383 kJ/mol

### Er3Fe4Ge4
Space group Immm (No. 71), 22 atoms in the conventional cell
Cell: a = 4.108 Å, b = 6.772 Å, c = 13.393 Å
Er ×2 at 0.0000 0.0000 0.5000; neighbours 6 Ge at 2.91–2.97 Å, 8 Fe at 3.37 Å, 6 Er at 3.78–4.11 Å
Er ×4 at 0.5000 0.0000 0.8744; neighbours 8 Ge at 2.90–3.62 Å, 6 Fe at 2.92–3.05 Å, 5 Er at 3.37–4.11 Å
Fe ×8 at 0.5000 0.1832 0.6771; neighbours 4 Ge at 2.47–2.54 Å, 3 Fe at 2.48–2.97 Å, 5 Er at 2.92–3.37 Å
Ge ×4 at 0.5000 0.5000 0.7784; neighbours 6 Fe at 2.47–2.54 Å, 5 Er at 2.90–3.62 Å
Ge ×4 at 0.0000 0.1957 0.0000; neighbours 2 Fe at 2.51 Å, 1 Ge at 2.65 Å, 6 Er at 2.91–2.97 Å
Volume 186.3 Å³ per formula unit, formation energy -601 kJ/mol

### Mg3Sn2Si3O12
Space group P1 (No. 1), 80 atoms in the conventional cell
Cell: a = 10.009 Å, b = 10.177 Å, c = 10.857 Å, α = 107.31 °, β = 108.28 °, γ = 105.12 °
Mg: neighbours 3 to 6 O at 1.86–2.50 Å
Si: neighbours 4 to 5 O at 1.59–1.87 Å
Sn: neighbours 3 to 7 O at 1.91–2.88 Å
O: neighbours 0 to 2 Si at 1.59–1.87 Å, 0 to 2 Mg at 1.86–2.50 Å, 0 to 2 Sn at 1.91–2.88 Å
Volume 230.7 Å³ per formula unit, formation energy -5170 kJ/mol

### Cs2KNiF6
Space group I4/mmm (No. 139), 20 atoms in the conventional cell
Cell: a = 6.181 Å, c = 9.084 Å
Cs ×4 at 0.5000 0.0000 0.2500; neighbours 12 F at 3.10–3.17 Å
K ×2 at 0.0000 0.0000 0.5000; neighbours 6 F at 2.54 Å
Ni ×2 at 0.5000 0.5000 0.5000; neighbours 6 F at 1.82–2.00 Å
F ×8 at 0.7922 0.7922 0.0000; neighbours 1 Ni at 1.82 Å, 1 K at 2.55 Å, 4 Cs at 3.17 Å
F ×4 at 0.5000 0.5000 0.2798; neighbours 1 Ni at 2.00 Å, 1 K at 2.54 Å, 4 Cs at 3.10 Å
Volume 173.5 Å³ per formula unit, formation energy -2549 kJ/mol

### Li8Sc5Fe3Si16O48
Space group P2 (No. 3), 80 atoms in the conventional cell
Cell: a = 9.673 Å, b = 8.844 Å, c = 10.628 Å, β = 110.16 °
Li ×2 at 0.4994 0.2510 0.7533; neighbours 4 O at 2.04–2.08 Å
Li ×1 at 0.5000 0.7559 0.0000; neighbours 4 O at 2.00–2.04 Å
Li ×1 at 0.5000 0.7498 0.5000; neighbours 4 O at 2.03–2.10 Å
Li ×2 at 0.9997 0.7495 0.7502; neighbours 4 O at 2.03–2.09 Å
Li ×1 at 0.0000 0.2558 0.0000; neighbours 4 O at 2.00–2.06 Å
Li ×1 at 0.0000 0.2561 0.5000; neighbours 4 O at 2.01–2.08 Å
Sc ×2 at 0.5001 0.8977 0.7524; neighbours 6 O at 2.00–2.19 Å
Sc ×1 at 0.5000 0.1061 0.5000; neighbours 6 O at 2.00–2.21 Å
Sc ×2 at 0.9998 0.3991 0.7501; neighbours 6 O at 2.00–2.19 Å
Fe ×1 at 0.5000 0.1069 0.0000; neighbours 6 O at 1.92–2.18 Å
Fe ×1 at 0.0000 0.6070 0.0000; neighbours 6 O at 1.92–2.18 Å
Fe ×1 at 0.0000 0.6073 0.5000; neighbours 6 O at 1.92–2.15 Å
Si ×2 at 0.2984 0.5894 0.7607; neighbours 4 O at 1.59–1.64 Å
Si ×2 at 0.2002 0.0867 0.7401; neighbours 4 O at 1.59–1.64 Å
Si ×2 at 0.2996 0.4104 0.0106; neighbours 4 O at 1.61–1.63 Å
Si ×2 at 0.1994 0.9098 0.9874; neighbours 4 O at 1.61–1.63 Å
Si ×2 at 0.2994 0.5863 0.2588; neighbours 4 O at 1.59–1.64 Å
Si ×2 at 0.1991 0.0857 0.2372; neighbours 4 O at 1.59–1.63 Å
Si ×2 at 0.2984 0.4158 0.5128; neighbours 4 O at 1.60–1.63 Å
Si ×2 at 0.1995 0.9101 0.4886; neighbours 4 O at 1.60–1.63 Å
O ×2 at 0.3574 0.5176 0.6479; neighbours 2 Si at 1.62 Å
O ×2 at 0.3807 0.0853 0.8028; neighbours 1 Si at 1.64 Å, 1 Fe at 2.02 Å, 1 Li at 2.04 Å, 1 Sc at 2.19 Å
O ×2 at 0.3693 0.7525 0.8024; neighbours 1 Si at 1.59 Å, 1 Sc at 2.00 Å, 1 Li at 2.04 Å
O ×2 at 0.3529 0.4861 0.8957; neighbours 2 Si at 1.63 Å
O ×2 at 0.3791 0.9179 0.0437; neighbours 1 Si at 1.63 Å, 1 Li at 2.00 Å, 1 Sc at 2.09 Å, 1 Fe at 2.18 Å
O ×2 at 0.3711 0.2449 0.0448; neighbours 1 Si at 1.61 Å, 1 Fe at 1.92 Å, 1 Li at 2.08 Å
O ×2 at 0.3593 0.5057 0.1498; neighbours 2 Si at 1.63 Å
O ×2 at 0.3791 0.0851 0.2958; neighbours 1 Si at 1.63 Å, 1 Li at 2.06 Å, 2 Sc at 2.09–2.19 Å
O ×2 at 0.3699 0.7502 0.2963; neighbours 1 Si at 1.59 Å, 1 Sc at 2.00 Å, 1 Li at 2.10 Å
O ×2 at 0.1294 0.2504 0.7020; neighbours 1 Si at 1.59 Å, 1 Sc at 2.00 Å, 1 Li at 2.08 Å
O ×2 at 0.1183 0.5868 0.6984; neighbours 1 Si at 1.64 Å, 1 Li at 2.03 Å, 1 Fe at 2.03 Å, 1 Sc at 2.19 Å
O ×2 at 0.1402 0.0060 0.8489; neighbours 2 Si at 1.62 Å
O ×2 at 0.3523 0.4883 0.3968; neighbours 2 Si at 1.63 Å
O ×2 at 0.3793 0.9140 0.5465; neighbours 1 Si at 1.63 Å, 1 Li at 2.03 Å, 2 Sc at 2.10–2.21 Å
O ×2 at 0.3694 0.2515 0.5512; neighbours 1 Si at 1.60 Å, 1 Sc at 2.00 Å, 1 Li at 2.08 Å
O ×2 at 0.1287 0.7439 0.9533; neighbours 1 Si at 1.61 Å, 1 Fe at 1.92 Å, 1 Li at 2.09 Å
O ×2 at 0.1199 0.4178 0.9552; neighbours 1 Si at 1.63 Å, 1 Li at 2.00 Å, 1 Sc at 2.09 Å, 1 Fe at 2.18 Å
O ×2 at 0.1437 0.9853 0.1010; neighbours 2 Si at 1.62 Å
O ×2 at 0.1282 0.2496 0.2003; neighbours 1 Si at 1.59 Å, 1 Sc at 2.00 Å, 1 Li at 2.06 Å
O ×2 at 0.1191 0.5851 0.1968; neighbours 1 Si at 1.64 Å, 1 Fe at 2.02 Å, 1 Li at 2.05 Å, 1 Sc at 2.19 Å
O ×2 at 0.1442 0.0079 0.3507; neighbours 2 Si at 1.62 Å
O ×2 at 0.1266 0.7458 0.4523; neighbours 1 Si at 1.60 Å, 1 Fe at 1.92 Å, 1 Li at 2.08 Å
O ×2 at 0.1186 0.4207 0.4555; neighbours 1 Si at 1.63 Å, 1 Li at 2.01 Å, 1 Sc at 2.10 Å, 1 Fe at 2.15 Å
O ×2 at 0.1463 0.9877 0.6026; neighbours 2 Si at 1.62 Å
Volume 853.4 Å³ per formula unit, formation energy -23892 kJ/mol